Polymorphs of YbBO3 (calculated, from a machine-learned potential, ±7 meV/atom)

A) Ama2, 56.4 Å³ per formula unit, relative energy 73 meV/atom; a = 8.382 Å, b = 6.350 Å, c = 4.239 Å
   Yb (0.000, 0.500, 0.437): 8 O at 2.21–2.76 Å
   B (0.750, 0.637, 0.869): 3 O at 1.36–1.38 Å
   O (0.898, 0.671, 0.002): 1 B at 1.38 Å, 3 Yb at 2.28–2.76 Å
   O (0.750, 0.071, 0.063): 1 B at 1.36 Å, 2 Yb at 2.21 Å
B) R-3c, 56.6 Å³ per formula unit, relative energy 0 meV/atom; a = 4.910 Å, c = 16.260 Å
   Yb (0.667, 0.333, 0.333): 6 O at 2.24 Å
   B (0.667, 0.333, 0.583): 3 O at 1.38 Å
   O (0.667, 0.614, 0.583): 1 B at 1.38 Å, 2 Yb at 2.24 Å
C) Cmcm, 58.6 Å³ per formula unit, relative energy 39 meV/atom; a = 3.493 Å, b = 8.322 Å, c = 8.057 Å
   Yb (0.000, 0.500, 0.000): 8 O at 2.24–3.13 Å
   B (0.000, 0.219, 0.750): 3 O at 1.36–1.38 Å
   O (0.000, 0.383, 0.750): 1 B at 1.36 Å, 2 Yb at 2.24 Å
   O (0.000, 0.137, 0.601): 1 B at 1.38 Å, 3 Yb at 2.24–3.13 Å

* * *

Polymorphs of BaYb3 (±3 kJ/mol)

A) I4/mmm, 183.5 Å³ per formula unit, energy above the lowest 2.5 kJ/mol
   Ba: 12 Yb at 4.00–4.05 Å
   Yb: 4 Ba at 4.00 Å, 8 Yb at 4.00–4.05 Å
   Yb: 8 Yb at 4.00 Å, 4 Ba at 4.05 Å

B) Fm-3m, 176.2 Å³ per formula unit, energy above the lowest 0.9 kJ/mol
   Ba: 14 Yb at 3.85–4.45 Å
   Yb: 10 Yb at 3.85–4.45 Å, 4 Ba at 3.85 Å
   Yb: 8 Yb at 3.85 Å, 6 Ba at 4.45 Å

C) Pm-3m, 184.6 Å³ per formula unit, energy above the lowest 1.2 kJ/mol
   Ba: 12 Yb at 4.03 Å
   Yb: 8 Yb at 4.03 Å, 4 Ba at 4.03 Å

D) P6_3/mmc, 182.5 Å³ per formula unit, energy above the lowest 0.0 kJ/mol
   Ba: 12 Yb at 4.02 Å
   Yb: 8 Yb at 3.94–4.11 Å, 4 Ba at 4.02 Å

* * *

Bromides of Yb (±3 kJ/mol per atom of the compound)

- YbBr2: Br per Yb 2.00, formation energy per Yb −648 kJ/mol, formation energy per Br −324 kJ/mol
- YbBr3: Br per Yb 3.00, formation energy per Yb −751 kJ/mol, formation energy per Br −250 kJ/mol

2 YbBr2 + Br2 -> 2 YbBr3: −207 ± 15 kJ/mol, or −104 per Br

* * *

Polymorphs of YbBr2 (±7 meV/atom)

a) Pnnm, 98.1 Å³ per formula unit, energy above the lowest 1 meV/atom; a = 6.514 Å, b = 6.932 Å, c = 4.346 Å
   Yb (0.500, 0.000, 0.500): 6 Br at 2.90 Å
   Br (0.755, 0.655, 0.500): 3 Yb at 2.90 Å

b) P4_2/mnm, 101.1 Å³ per formula unit, energy above the lowest 7 meV/atom; a = 6.796 Å, c = 4.380 Å
   Yb (0.500, 0.500, 0.500): 6 Br at 2.90 Å
   Br (0.802, 0.198, 0.500): 3 Yb at 2.90 Å

c) Pbcn, 97.9 Å³ per formula unit, energy above the lowest 0 meV/atom; a = 6.600 Å, b = 8.134 Å, c = 7.295 Å
   Yb (0.500, 0.351, 0.250): 6 Br at 2.89–2.92 Å
   Br (0.755, 0.107, 0.077): 3 Yb at 2.89–2.92 Å